Crystal structures (calculated, ±0.07 eV per atom)

### UPt2
Space group Cmcm (No. 63), 12 atoms in the conventional cell
Cell: a = 4.214 Å, b = 9.671 Å, c = 5.617 Å
U ×4; neighbours 11 Pt at 2.84–3.37 Å, 8 U at 3.74–4.51 Å
Pt ×4; neighbours 6 Pt at 2.78–2.81 Å, 6 U at 3.09–3.37 Å
Pt ×4; neighbours 4 Pt at 2.78 Å, 5 U at 2.84–2.93 Å
Volume 57.2 Å³ per formula unit, formation energy -2.43 eV per formula unit

### VPt3
Space group I4/mmm (No. 139), 8 atoms in the conventional cell
Cell: a = 3.845 Å, c = 7.800 Å
V ×2; neighbours 12 Pt at 2.72–2.74 Å
Pt ×4; neighbours 8 Pt at 2.72–2.74 Å, 4 V at 2.74 Å
Pt ×2; neighbours 4 V at 2.72 Å, 8 Pt at 2.74 Å
Volume 57.7 Å³ per formula unit, formation energy -1.99 eV per formula unit

### VPt2
Space group Immm (No. 71), 6 atoms in the conventional cell
Cell: a = 2.714 Å, b = 3.812 Å, c = 8.261 Å
V ×2; neighbours 10 Pt at 2.70–2.79 Å, 4 V at 2.71–3.81 Å
Pt ×4; neighbours 7 Pt at 2.68–2.75 Å, 5 V at 2.70–2.79 Å
Volume 42.7 Å³ per formula unit, formation energy -1.77 eV per formula unit

### VPt3
Space group R-3m (No. 166), 12 atoms in the conventional cell
Cell: a = 2.734 Å, c = 26.875 Å
V ×3; neighbours 6 Pt at 2.63 Å, 6 V at 2.73 Å
Pt ×6; neighbours 3 V at 2.63 Å, 9 Pt at 2.73–2.85 Å
Pt ×3; neighbours 12 Pt at 2.73–2.85 Å
Volume 58.0 Å³ per formula unit, formation energy -1.28 eV per formula unit